Relaxed crystal structures (computed, ±0.07 eV/atom)

### ThAs2
Space group P4/nmm (No. 129), 6 atoms in the conventional cell, origin choice 2
Cell: a = 4.050 Å, c = 8.611 Å
Th ×2 at 0.7500 0.7500 0.2800; neighbours 9 As at 2.96–3.15 Å, 8 Th at 4.05–4.75 Å
As ×2 at 0.2500 0.7500 0.0000; neighbours 4 Th at 3.15 Å
As ×2 at 0.7500 0.7500 0.6339; neighbours 5 Th at 2.96–3.05 Å
Volume 70.6 Å³ per formula unit, formation energy -1.200 eV/atom

### Fe5O2F8
Space group P2_1/c (No. 14), 30 atoms in the conventional cell
Cell: a = 7.780 Å, b = 4.671 Å, c = 10.612 Å, β = 116.42 °
Fe ×4 at 0.1166 0.4725 0.9037; neighbours 1 O at 1.93 Å, 5 F at 2.08–2.15 Å
Fe ×2 at 0.5000 0.5000 0.5000; neighbours 2 O at 1.96 Å, 4 F at 2.16–2.18 Å
Fe ×4 at 0.2907 0.4842 0.6787; neighbours 1 O at 1.82 Å, 5 F at 1.96–2.04 Å
O ×4 at 0.2850 0.1775 0.0206; neighbours 3 Fe at 1.82–1.96 Å
F ×4 at 0.4843 0.2194 0.8137; neighbours 3 Fe at 1.98–2.18 Å
F ×4 at 0.0811 0.2091 0.2073; neighbours 3 Fe at 2.00–2.15 Å
F ×4 at 0.8783 0.1967 0.4207; neighbours 3 Fe at 1.96–2.12 Å
F ×4 at 0.6874 0.1866 0.6454; neighbours 3 Fe at 2.03–2.16 Å
Volume 172.7 Å³ per formula unit, formation energy -2.277 eV/atom